Lowest-energy products of mixtures of solids, 0 K (computed, machine-learned potential)

3 Hg2Br2 + 2 RhBr3 = 2 Rh + 6 HgBr2
Formation energies (kJ/mol): Hg2Br2 -191; RhBr3 -201; Rh 0; HgBr2 -163.
ΔE = 2×(0) + 6×(-163) − 3×(-191) − 2×(-201) = -3 ± 40 kJ/mol

AsCl3 + TlCl3: no products of lower energy found